# Crystal structures (calculated, machine-learned potential, ±0.03 eV/atom)

### MgFe8O14F2
Space group P1 (No. 1), 25 atoms in the conventional cell
Cell: a = 4.773 Å, b = 4.789 Å, c = 11.393 Å, α = 90.10 °, β = 90.19 °, γ = 91.31 °
Mg ×1; neighbours 6 O at 1.91–2.05 Å
Fe ×1; neighbours 5 O at 1.91–2.12 Å, 1 F at 1.98 Å
Fe ×1; neighbours 6 O at 1.86–2.14 Å
Fe ×1; neighbours 5 O at 1.91–2.04 Å, 1 F at 2.21 Å
Fe ×1; neighbours 5 O at 1.74–2.12 Å, 1 F at 1.98 Å
Fe ×1; neighbours 6 O at 1.82–2.17 Å
Fe ×1; neighbours 5 O at 1.90–2.41 Å, 1 F at 2.10 Å
Fe ×1; neighbours 5 O at 1.80–1.96 Å, 1 F at 2.37 Å
Fe ×1; neighbours 5 O at 1.87–2.18 Å, 1 F at 2.00 Å
O ×1; neighbours 3 Fe at 1.86–2.17 Å, 1 Mg at 2.01 Å
O ×1; neighbours 3 Fe at 1.74–2.41 Å
O ×1; neighbours 3 Fe at 1.83–1.96 Å
O ×1; neighbours 3 Fe at 1.86–2.18 Å, 1 Mg at 2.05 Å
O ×1; neighbours 3 Fe at 1.82–2.10 Å
O ×1; neighbours 3 Fe at 1.89–2.14 Å, 1 Mg at 1.91 Å
O ×1; neighbours 3 Fe at 1.87–1.92 Å
O ×1; neighbours 3 Fe at 1.80–2.12 Å
O ×1; neighbours 3 Fe at 1.82–2.12 Å
O ×1; neighbours 3 Fe at 1.89–2.08 Å, 1 Mg at 1.91 Å
O ×1; neighbours 3 Fe at 1.81–2.07 Å
O ×1; neighbours 3 Fe at 1.86–2.14 Å, 1 Mg at 2.02 Å
O ×1; neighbours 3 Fe at 1.86–2.11 Å, 1 Mg at 2.04 Å
O ×1; neighbours 3 Fe at 1.85–1.96 Å
F ×1; neighbours 3 Fe at 2.00–2.21 Å
F ×1; neighbours 3 Fe at 1.98–2.37 Å
Volume 260.3 Å³ per formula unit, formation energy -1.595 eV/atom

### MgFe6O6F6
Space group Pm (No. 6), 19 atoms in the conventional cell
Cell: a = 6.710 Å, b = 3.017 Å, c = 10.678 Å, β = 103.33 °
Mg ×1; neighbours 3 F at 1.91–1.96 Å, 3 O at 2.10–2.17 Å
Fe ×1; neighbours 3 O at 1.90–2.09 Å, 3 F at 2.08–2.32 Å
Fe ×1; neighbours 3 O at 2.07–2.14 Å, 3 F at 2.08 Å
Fe ×1; neighbours 5 O at 1.87–2.22 Å, 1 F at 2.16 Å
Fe ×1; neighbours 3 O at 1.89–1.95 Å, 3 F at 2.06–2.14 Å
Fe ×1; neighbours 3 O at 1.89 Å, 3 F at 2.13–2.20 Å
Fe ×1; neighbours 3 O at 1.91–2.03 Å, 3 F at 2.01–2.09 Å
O ×1; neighbours 3 Fe at 1.95–2.14 Å, 2 Mg at 2.17 Å
O ×1; neighbours 3 Fe at 1.89–1.92 Å
O ×1; neighbours 3 Fe at 1.89–1.90 Å
O ×1; neighbours 3 Fe at 1.89–2.07 Å, 1 Mg at 2.10 Å
O ×1; neighbours 3 Fe at 1.87–1.91 Å
O ×1; neighbours 5 Fe at 2.03–2.22 Å
F ×1; neighbours 3 Fe at 2.01–2.08 Å
F ×1; neighbours 1 Mg at 1.91 Å, 2 Fe at 2.14 Å
F ×1; neighbours 4 Fe at 2.16–2.32 Å
F ×1; neighbours 3 Fe at 2.09 Å
F ×1; neighbours 3 Fe at 2.06 Å
F ×1; neighbours 2 Mg at 1.96 Å, 1 Fe at 2.13 Å
Volume 210.4 Å³ per formula unit, formation energy -2.137 eV/atom

### MgFe4O4F4
Space group P1 (No. 1), 13 atoms in the conventional cell
Cell: a = 5.160 Å, b = 5.394 Å, c = 5.592 Å, α = 94.72 °, β = 91.70 °, γ = 90.70 °
Mg ×1; neighbours 3 F at 1.94–2.01 Å, 3 O at 2.03–2.13 Å
Fe ×1; neighbours 3 O at 1.93–2.17 Å, 2 F at 2.01–2.13 Å
Fe ×1; neighbours 3 O at 1.86–2.02 Å, 2 F at 1.99–2.02 Å
Fe ×1; neighbours 3 O at 1.98–2.05 Å, 2 F at 2.13 Å
Fe ×1; neighbours 3 O at 1.85–1.93 Å, 2 F at 1.98–2.17 Å
O ×1; neighbours 3 Fe at 1.86–2.05 Å, 1 Mg at 2.03 Å
O ×1; neighbours 3 Fe at 1.89–1.98 Å
O ×1; neighbours 3 Fe at 1.85–2.17 Å, 1 Mg at 2.13 Å
O ×1; neighbours 3 Fe at 1.93–2.02 Å, 1 Mg at 2.06 Å
F ×1; neighbours 1 Mg at 2.01 Å, 2 Fe at 2.13 Å
F ×1; neighbours 2 Fe at 1.98–1.99 Å
F ×1; neighbours 1 Mg at 1.96 Å, 2 Fe at 2.01–2.13 Å
F ×1; neighbours 1 Mg at 1.94 Å, 2 Fe at 2.02–2.17 Å
Volume 155.1 Å³ per formula unit, formation energy -2.130 eV/atom

### MgFe6O6F6
Space group P1 (No. 1), 19 atoms in the conventional cell
Cell: a = 5.696 Å, b = 5.939 Å, c = 7.470 Å, α = 108.47 °, β = 95.65 °, γ = 112.03 °
Mg ×1; neighbours 4 F at 1.90–2.08 Å, 2 O at 2.03–2.09 Å
Fe ×1; neighbours 4 O at 1.93–2.01 Å, 2 F at 2.06–2.15 Å
Fe ×1; neighbours 3 O at 1.92–2.14 Å, 3 F at 2.10–2.41 Å
Fe ×1; neighbours 3 O at 1.85–2.00 Å, 3 F at 1.95–2.27 Å
Fe ×1; neighbours 4 O at 1.87–2.07 Å, 2 F at 2.21–2.25 Å
Fe ×1; neighbours 3 O at 1.89–1.95 Å, 3 F at 2.03–2.18 Å
Fe ×1; neighbours 2 O at 1.91–2.00 Å, 4 F at 2.14–2.30 Å
O ×1; neighbours 3 Fe at 1.89–1.93 Å
O ×1; neighbours 3 Fe at 1.88–2.14 Å, 1 Mg at 2.09 Å
O ×1; neighbours 3 Fe at 1.85–1.95 Å
O ×1; neighbours 3 Fe at 1.92–2.02 Å, 1 Mg at 2.03 Å
O ×1; neighbours 3 Fe at 1.87–1.93 Å
O ×1; neighbours 4 Fe at 2.00–2.07 Å
F ×1; neighbours 1 Mg at 1.90 Å, 2 Fe at 2.09–2.21 Å
F ×1; neighbours 1 Mg at 1.96 Å, 3 Fe at 2.18–2.27 Å
F ×1; neighbours 4 Fe at 2.20–2.30 Å
F ×1; neighbours 1 Mg at 1.93 Å, 2 Fe at 2.06–2.10 Å
F ×1; neighbours 3 Fe at 1.95–2.15 Å
F ×1; neighbours 3 Fe at 2.03–2.41 Å, 1 Mg at 2.08 Å
Volume 215.3 Å³ per formula unit, formation energy -2.135 eV/atom

### MgFe12O12F12
Space group Pm (No. 6), 37 atoms in the conventional cell
Cell: a = 9.491 Å, b = 3.054 Å, c = 14.150 Å, β = 93.98 °
Mg ×1; neighbours 5 F at 1.91–2.08 Å, 1 O at 2.00 Å
Fe ×1; neighbours 5 O at 1.95–2.00 Å, 1 F at 2.16 Å
Fe ×1; neighbours 3 O at 1.86 Å, 3 F at 1.95–2.47 Å
Fe ×1; neighbours 6 F at 1.98–2.08 Å
Fe ×1; neighbours 3 O at 1.86–1.94 Å, 3 F at 2.07–2.17 Å
Fe ×1; neighbours 3 O at 1.92–1.95 Å, 3 F at 2.01–2.10 Å
Fe ×1; neighbours 3 O at 1.83–1.92 Å, 3 F at 2.06–2.14 Å
Fe ×1; neighbours 3 O at 1.86–1.88 Å, 1 F at 1.98 Å
Fe ×1; neighbours 4 O at 1.86–2.01 Å, 2 F at 2.09 Å
Fe ×1; neighbours 3 O at 1.90–1.91 Å, 3 F at 2.10–2.12 Å
Fe ×1; neighbours 4 O at 1.79–2.11 Å
Fe ×1; neighbours 3 O at 1.90–2.00 Å, 2 F at 2.10 Å
Fe ×1; neighbours 3 O at 1.90–1.98 Å, 3 F at 2.07 Å
O ×1; neighbours 3 Fe at 1.86–1.94 Å
O ×1; neighbours 3 Fe at 1.83–1.96 Å
O ×1; neighbours 3 Fe at 1.86–1.95 Å
O ×1; neighbours 3 Fe at 1.88–1.92 Å
O ×1; neighbours 3 Fe at 1.86–1.92 Å
O ×1; neighbours 3 Fe at 1.86–1.95 Å
O ×1; neighbours 4 Fe at 1.98–2.11 Å
O ×1; neighbours 3 Fe at 1.90 Å
O ×1; neighbours 3 Fe at 1.85–2.01 Å
O ×1; neighbours 3 Fe at 1.88–2.00 Å, 1 Mg at 2.00 Å
O ×1; neighbours 3 Fe at 1.90 Å
O ×1; neighbours 3 Fe at 1.79–2.00 Å
F ×1; neighbours 3 Fe at 2.01–2.08 Å
F ×1; neighbours 3 Fe at 1.98–2.14 Å
F ×1; neighbours 3 Fe at 1.98–2.17 Å
F ×1; neighbours 3 Fe at 2.10–2.12 Å
F ×1; neighbours 3 Fe at 2.07–2.09 Å
F ×1; neighbours 3 Fe at 2.06–2.10 Å
F ×1; neighbours 2 Mg at 1.98 Å
F ×1; neighbours 1 Mg at 1.91 Å, 1 Fe at 1.95 Å
F ×1; neighbours 3 Fe at 2.08–2.16 Å
F ×1; neighbours 3 Fe at 2.00–2.10 Å
F ×1; neighbours 2 Mg at 2.08 Å, 2 Fe at 2.47 Å
F ×1; neighbours 3 Fe at 2.07 Å
Volume 409.1 Å³ per formula unit, formation energy -2.122 eV/atom

### MgFe6O11F
Space group Pm (No. 6), 19 atoms in the conventional cell
Cell: a = 6.700 Å, b = 2.824 Å, c = 11.091 Å, β = 105.39 °
Mg ×1; neighbours 6 O at 1.98–2.16 Å
Fe ×1; neighbours 6 O at 1.86–2.42 Å
Fe ×1; neighbours 5 O at 1.85–2.03 Å
Fe ×1; neighbours 6 O at 1.89–2.15 Å
Fe ×1; neighbours 3 O at 1.78–1.95 Å, 2 F at 1.99 Å
Fe ×1; neighbours 6 O at 1.87–2.15 Å
Fe ×1; neighbours 5 O at 1.85–2.19 Å, 1 F at 2.11 Å
O ×1; neighbours 3 Fe at 1.88 Å
O ×1; neighbours 3 Fe at 1.87–2.15 Å
O ×1; neighbours 2 Mg at 2.02 Å, 3 Fe at 2.03–2.42 Å
O ×1; neighbours 3 Fe at 1.85–1.89 Å
O ×1; neighbours 3 Fe at 1.78–1.96 Å
O ×1; neighbours 3 Fe at 1.86–2.09 Å
O ×1; neighbours 3 Fe at 1.87–2.13 Å
O ×1; neighbours 2 Fe at 1.88 Å, 1 Mg at 1.98 Å
O ×1; neighbours 3 Fe at 1.85–2.15 Å
O ×1; neighbours 2 Fe at 1.86 Å, 1 Mg at 2.00 Å
O ×1; neighbours 3 Fe at 1.95–2.19 Å, 2 Mg at 2.16 Å
F ×1; neighbours 3 Fe at 1.99–2.11 Å
Volume 202.3 Å³ per formula unit, formation energy -1.628 eV/atom

---

# Crystal structure (±0.7 kcal/mol per atom)

### MgFe6O7F5
Space group P1 (No. 1), 19 atoms in the conventional cell
Cell: a = 4.974 Å, b = 5.735 Å, c = 7.638 Å, α = 80.52 °, β = 84.26 °, γ = 83.29 °
Mg ×1 at 0.0048 0.1644 0.3322; neighbours 2 F at 1.90 Å, 4 O at 2.04–2.13 Å
Fe ×1 at 0.5543 0.8753 0.6738; neighbours 4 O at 1.89–2.06 Å, 1 F at 2.12 Å
Fe ×1 at 0.5644 0.5179 0.0270; neighbours 4 O at 1.87–2.02 Å, 1 F at 2.13 Å
Fe ×1 at 0.4960 0.1464 0.3323; neighbours 4 O at 1.91–1.95 Å, 2 F at 2.08–2.36 Å
Fe ×1 at 0.9734 0.3391 0.6843; neighbours 3 F at 1.91–2.12 Å, 3 O at 1.93–2.15 Å
Fe ×1 at 0.0046 0.6637 0.3206; neighbours 3 O at 2.00–2.02 Å, 3 F at 2.05–2.15 Å
Fe ×1 at 0.9370 0.9765 0.9843; neighbours 3 O at 1.85–1.96 Å, 2 F at 2.02–2.06 Å
O ×1 at 0.7687 0.0633 0.7727; neighbours 3 Fe at 1.86–1.97 Å
O ×1 at 0.7831 0.7137 0.1089; neighbours 3 Fe at 1.85–2.01 Å
O ×1 at 0.7593 0.2117 0.1283; neighbours 3 Fe at 1.95–1.98 Å, 1 Mg at 2.04 Å
O ×1 at 0.6966 0.5589 0.7791; neighbours 3 Fe at 1.93–1.94 Å
O ×1 at 0.7568 0.9069 0.4395; neighbours 3 Fe at 1.91–2.02 Å, 1 Mg at 2.05 Å
O ×1 at 0.2600 0.1069 0.5467; neighbours 3 Fe at 1.91–2.15 Å, 1 Mg at 2.13 Å
O ×1 at 0.2751 0.4212 0.2223; neighbours 3 Fe at 1.93–2.02 Å, 1 Mg at 2.12 Å
F ×1 at 0.7672 0.3851 0.4492; neighbours 1 Mg at 1.90 Å, 3 Fe at 2.12–2.36 Å
F ×1 at 0.2853 0.7907 0.9035; neighbours 3 Fe at 2.02–2.13 Å
F ×1 at 0.2564 0.9412 0.2240; neighbours 1 Mg at 1.91 Å, 2 Fe at 2.08–2.13 Å
F ×1 at 0.1795 0.5892 0.5585; neighbours 2 Fe at 1.93–2.05 Å
F ×1 at 0.1775 0.2469 0.8878; neighbours 2 Fe at 1.91–2.06 Å
Volume 212.7 Å³ per formula unit, formation energy -884 kcal/mol